Relaxed crystal structures (calculated, ±5 kJ/mol per atom)

### Ho2Co5Ni5
Space group Pmmm (No. 47), 12 atoms in the conventional cell
Cell: a = 3.933 Å, b = 4.907 Å, c = 8.427 Å
Ho ×1 at 0.5000 0.5000 0.5000; neighbours 6 Co at 2.82–2.87 Å, 12 Ni at 3.13 Å, 2 Ho at 3.93 Å
Ho ×1 at 0.5000 0.0000 0.0000; neighbours 10 Co at 2.80–3.14 Å, 8 Ni at 3.13 Å, 2 Ho at 3.93 Å
Co ×2 at 0.5000 0.5000 0.8401; neighbours 5 Co at 2.38–2.86 Å, 4 Ni at 2.44 Å, 3 Ho at 2.80–2.87 Å
Co ×2 at 0.5000 0.0000 0.3352; neighbours 6 Ni at 2.41–2.42 Å, 3 Co at 2.78–2.86 Å, 3 Ho at 2.82 Å
Co ×1 at 0.0000 0.5000 0.0000; neighbours 4 Co at 2.38 Å, 4 Ni at 2.44 Å, 4 Ho at 3.14 Å
Ni ×1 at 0.0000 0.0000 0.5000; neighbours 4 Co at 2.41 Å, 4 Ni at 2.43 Å, 4 Ho at 3.14 Å
Ni ×4 at 0.0000 0.7504 0.7497; neighbours 5 Co at 2.42–2.44 Å, 3 Ni at 2.43–2.46 Å, 4 Ho at 3.13 Å
Volume 162.6 Å³ per formula unit, formation energy -193 kJ/mol

### CrH2
Space group Fm-3m (No. 225), 12 atoms in the conventional cell
Cell: a = 4.145 Å
Cr ×4 at 0.0000 0.5000 0.0000; neighbours 8 H at 1.79 Å
H ×8 at 0.7500 0.7500 0.2500; neighbours 4 Cr at 1.79 Å
Volume 17.8 Å³ per formula unit, formation energy 12 kJ/mol

### Rb4LiSe4O14
Space group P1 (No. 1), 23 atoms in the conventional cell
Cell: a = 6.853 Å, b = 7.774 Å, c = 8.223 Å, α = 78.74 °, β = 72.53 °, γ = 89.02 °
Rb ×1 at 0.7901 0.2931 0.4984; neighbours 8 O at 2.81–3.53 Å
Rb ×1 at 0.2805 0.1144 0.1656; neighbours 9 O at 2.86–3.50 Å
Rb ×1 at 0.2384 0.7171 0.6171; neighbours 8 O at 2.79–3.52 Å
Rb ×1 at 0.7245 0.8958 0.8265; neighbours 9 O at 2.80–3.75 Å
Li ×1 at 0.4696 0.5067 0.3306; neighbours 4 O at 1.86–2.00 Å
Se ×1 at 0.7672 0.3648 0.9679; neighbours 3 O at 1.64–1.66 Å
Se ×1 at 0.2610 0.1673 0.6612; neighbours 4 O at 1.63–1.65 Å
Se ×1 at 0.1793 0.6295 0.1207; neighbours 4 O at 1.60–1.78 Å
Se ×1 at 0.7852 0.8309 0.2898; neighbours 4 O at 1.60–1.79 Å
O ×1 at 0.8639 0.5534 0.8412; neighbours 1 Se at 1.64 Å, 2 Rb at 2.81–2.82 Å
O ×1 at 0.1036 0.0862 0.5761; neighbours 1 Se at 1.64 Å, 4 Rb at 2.81–3.19 Å
O ×1 at 0.0682 0.4379 0.1720; neighbours 1 Se at 1.61 Å, 2 Rb at 2.82–2.89 Å
O ×1 at 0.8987 0.9195 0.3995; neighbours 1 Se at 1.61 Å, 4 Rb at 2.97–3.52 Å
O ×1 at 0.6596 0.2499 0.8674; neighbours 1 Se at 1.64 Å, 3 Rb at 2.85–3.02 Å
O ×1 at 0.3420 0.3667 0.5496; neighbours 1 Se at 1.65 Å, 1 Li at 1.87 Å, 2 Rb at 2.92–3.03 Å
O ×1 at 0.2688 0.6762 0.2691; neighbours 1 Se at 1.62 Å, 1 Li at 2.00 Å, 2 Rb at 2.89–3.34 Å
O ×1 at 0.6656 0.6456 0.3950; neighbours 1 Se at 1.62 Å, 1 Li at 1.99 Å, 2 Rb at 2.90–3.06 Å
O ×1 at 0.5877 0.3947 0.1459; neighbours 1 Se at 1.66 Å, 1 Li at 1.86 Å, 2 Rb at 3.00–3.53 Å
O ×1 at 0.4582 0.0420 0.6413; neighbours 1 Se at 1.64 Å, 3 Rb at 2.80–3.03 Å
O ×1 at 0.3344 0.6850 0.9282; neighbours 1 Se at 1.60 Å, 2 Rb at 2.79–2.97 Å
O ×1 at 0.6581 0.9582 0.1849; neighbours 1 Se at 1.60 Å, 2 Rb at 2.87–2.98 Å
O ×1 at 0.1445 0.1752 0.8637; neighbours 1 Se at 1.63 Å, 2 Rb at 2.86–3.75 Å
O ×1 at 0.9841 0.7816 0.1091; neighbours 2 Se at 1.78 Å, 2 Rb at 3.31–3.50 Å
Volume 409.5 Å³ per formula unit, formation energy -3027 kJ/mol

### CoNdAsO
Space group P4/nmm (No. 129), 8 atoms in the conventional cell, origin choice 2
Cell: a = 3.964 Å, c = 8.218 Å
Nd ×2 at 0.2500 0.2500 0.8560; neighbours 4 O at 2.31 Å, 4 As at 3.27 Å, 4 Co at 3.53 Å
Co ×2 at 0.7500 0.2500 0.5000; neighbours 4 As at 2.34 Å, 4 Co at 2.80 Å, 4 Nd at 3.53 Å
As ×2 at 0.2500 0.2500 0.3496; neighbours 4 Co at 2.34 Å, 4 Nd at 3.27 Å
O ×2 at 0.7500 0.2500 0.0000; neighbours 4 Nd at 2.31 Å
Volume 64.6 Å³ per formula unit, formation energy -780 kJ/mol

### Cs2TlScI6
Space group Fm-3m (No. 225), 40 atoms in the conventional cell
Cell: a = 12.219 Å
Cs ×8 at 0.7500 0.2500 0.2500; neighbours 12 I at 4.32 Å
Sc ×4 at 0.5000 0.0000 0.5000; neighbours 6 I at 2.85 Å
Tl ×4 at 0.5000 0.5000 0.5000; neighbours 6 I at 3.26 Å
I ×24 at 0.2334 0.5000 0.5000; neighbours 1 Sc at 2.85 Å, 1 Tl at 3.26 Å, 4 Cs at 4.32 Å
Volume 456.1 Å³ per formula unit, formation energy -1360 kJ/mol

### YLuHg2
Space group Fm-3m (No. 225), 16 atoms in the conventional cell
Cell: a = 7.255 Å
Y ×4 at 0.5000 0.5000 0.0000; neighbours 8 Hg at 3.14 Å, 6 Lu at 3.63 Å
Lu ×4 at 0.5000 0.0000 0.0000; neighbours 8 Hg at 3.14 Å, 6 Y at 3.63 Å
Hg ×8 at 0.2500 0.7500 0.7500; neighbours 4 Y at 3.14 Å, 4 Lu at 3.14 Å
Volume 95.5 Å³ per formula unit, formation energy -251 kJ/mol

### NaLi2TaF6
Space group P-1 (No. 2), 10 atoms in the conventional cell
Cell: a = 5.256 Å, b = 5.365 Å, c = 5.879 Å, α = 92.56 °, β = 115.56 °, γ = 118.23 °
Na ×1 at 0.0000 0.5000 0.5000; neighbours 6 F at 2.25–2.34 Å
Li ×2 at 0.3906 0.6779 0.0805; neighbours 5 F at 1.88–2.19 Å
Ta ×1 at 0.0000 0.0000 0.0000; neighbours 6 F at 2.05–2.13 Å
F ×2 at 0.4902 0.3974 0.1943; neighbours 2 Li at 1.88–2.05 Å, 1 Ta at 2.13 Å, 1 Na at 2.25 Å
F ×2 at 0.8907 0.2790 0.8081; neighbours 2 Li at 1.95–2.19 Å, 1 Ta at 2.06 Å, 1 Na at 2.34 Å
F ×2 at 0.2049 0.9387 0.7921; neighbours 1 Li at 1.91 Å, 1 Ta at 2.05 Å, 1 Na at 2.30 Å
Volume 125.2 Å³ per formula unit, formation energy -2813 kJ/mol

---

### Li3Fe2C2P2O14
Space group P1 (No. 1), 46 atoms in the conventional cell
Cell: a = 7.929 Å, b = 8.190 Å, c = 9.219 Å, α = 107.61 °, β = 105.28 °, γ = 103.32 °
Li ×1 at 0.8314 0.0816 0.1042; neighbours 4 O at 1.95–2.09 Å
Li ×1 at 0.3396 0.5862 0.1031; neighbours 4 O at 1.90–2.14 Å
Li ×1 at 0.5544 0.9973 0.2848; neighbours 4 O at 1.96–2.21 Å
Li ×1 at 0.7491 0.7017 0.7311; neighbours 4 O at 1.91–2.16 Å
Li ×1 at 0.1751 0.9049 0.8972; neighbours 4 O at 1.88–2.23 Å
Li ×1 at 0.6765 0.4275 0.9005; neighbours 4 O at 1.96–2.19 Å
Fe ×1 at 0.1776 0.9363 0.3283; neighbours 6 O at 1.90–2.12 Å
Fe ×1 at 0.6897 0.4429 0.3325; neighbours 6 O at 1.81–2.13 Å
Fe ×1 at 0.8088 0.0624 0.6683; neighbours 6 O at 1.83–2.09 Å
Fe ×1 at 0.3097 0.5604 0.6705; neighbours 6 O at 1.91–2.12 Å
P ×1 at 0.4528 0.7064 0.4197; neighbours 4 O at 1.51–1.54 Å
P ×1 at 0.9458 0.2056 0.4206; neighbours 4 O at 1.49–1.57 Å
P ×1 at 0.5489 0.2959 0.5813; neighbours 4 O at 1.52–1.56 Å
P ×1 at 0.0463 0.7914 0.5804; neighbours 4 O at 1.52–1.55 Å
C ×1 at 0.4778 0.2386 0.0559; neighbours 3 O at 1.22–1.33 Å
C ×1 at 0.9767 0.7373 0.0466; neighbours 3 O at 1.26–1.31 Å
C ×1 at 0.0273 0.2586 0.9407; neighbours 3 O at 1.22–1.32 Å
C ×1 at 0.5205 0.7737 0.9515; neighbours 3 O at 1.26–1.30 Å
O ×1 at 0.1206 0.8756 0.0761; neighbours 1 C at 1.31 Å, 1 Li at 1.88 Å, 1 Fe at 2.12 Å
O ×1 at 0.6199 0.3694 0.0769; neighbours 1 C at 1.29 Å, 1 Li at 1.96 Å, 1 Fe at 2.13 Å
O ×1 at 0.1443 0.3734 0.0684; neighbours 1 C at 1.22 Å, 1 Li at 1.92 Å
O ×1 at 0.4690 0.2417 0.1986; neighbours 1 C at 1.33 Å, 1 Fe at 1.90 Å
O ×1 at 0.6121 0.8994 0.0892; neighbours 1 C at 1.26 Å, 2 Li at 1.95 Å
O ×1 at 0.9592 0.7145 0.1742; neighbours 1 C at 1.28 Å, 1 Fe at 2.00 Å
O ×1 at 0.0341 0.1019 0.3131; neighbours 1 P at 1.53 Å, 1 Fe at 1.97 Å, 1 Li at 2.09 Å
O ×1 at 0.8102 0.2565 0.3024; neighbours 1 P at 1.54 Å, 1 Fe at 1.97 Å, 1 Li at 2.03 Å
O ×1 at 0.3472 0.7806 0.3040; neighbours 1 P at 1.54 Å, 2 Li at 2.02–2.21 Å, 1 Fe at 2.06 Å
O ×1 at 0.5483 0.6058 0.3153; neighbours 1 P at 1.54 Å, 1 Fe at 1.95 Å, 1 Li at 2.14 Å
O ×1 at 0.4248 0.1308 0.4269; neighbours 1 P at 1.52 Å, 1 Fe at 1.99 Å, 1 Li at 2.08 Å
O ×1 at 0.8176 0.0709 0.4681; neighbours 1 P at 1.57 Å, 1 Fe at 1.89 Å, 1 Li at 2.13 Å
O ×1 at 0.3311 0.5818 0.4715; neighbours 1 P at 1.51 Å, 1 Fe at 1.94 Å
O ×1 at 0.9121 0.6233 0.4282; neighbours 1 P at 1.54 Å, 1 Fe at 1.81 Å
O ×1 at 0.0786 0.3653 0.5705; neighbours 1 P at 1.49 Å, 1 Fe at 1.91 Å
O ×1 at 0.6640 0.4398 0.5345; neighbours 1 P at 1.56 Å, 1 Fe at 1.93 Å, 1 Li at 2.16 Å
O ×1 at 0.1510 0.9248 0.5246; neighbours 1 P at 1.52 Å, 1 Fe at 1.90 Å
O ×1 at 0.5954 0.8641 0.5769; neighbours 1 P at 1.54 Å, 1 Fe at 1.83 Å
O ×1 at 0.4509 0.3910 0.6836; neighbours 1 P at 1.52 Å, 1 Fe at 1.99 Å, 1 Li at 2.19 Å
O ×1 at 0.6807 0.2428 0.6999; neighbours 1 P at 1.54 Å, 1 Fe at 1.97 Å, 1 Li at 2.02 Å
O ×1 at 0.1772 0.7387 0.6973; neighbours 1 P at 1.52 Å, 1 Li at 1.94 Å, 1 Fe at 1.98 Å
O ×1 at 0.9405 0.8774 0.6837; neighbours 1 P at 1.55 Å, 1 Fe at 2.05 Å, 2 Li at 2.07–2.23 Å
O ×1 at 0.0368 0.2507 0.7978; neighbours 1 C at 1.32 Å, 1 Fe at 1.88 Å
O ×1 at 0.3611 0.1218 0.9286; neighbours 1 C at 1.22 Å, 1 Li at 1.92 Å
O ×1 at 0.5596 0.7687 0.8233; neighbours 1 C at 1.29 Å, 1 Li at 2.01 Å, 1 Fe at 2.08 Å
O ×1 at 0.8634 0.6362 0.9051; neighbours 1 C at 1.26 Å, 2 Li at 1.91–1.97 Å
O ×1 at 0.3745 0.6407 0.9251; neighbours 1 C at 1.30 Å, 1 Li at 1.90 Å, 1 Fe at 2.12 Å
O ×1 at 0.8799 0.1319 0.9194; neighbours 1 C at 1.30 Å, 1 Li at 1.98 Å, 1 Fe at 2.09 Å
Volume 259.1 Å³ per formula unit, formation energy -4452 kJ/mol

---

### TaOs2Zn
Space group Fm-3m (No. 225), 16 atoms in the conventional cell
Cell: a = 6.179 Å
Ta ×4 at 0.0000 0.0000 0.0000; neighbours 8 Os at 2.68 Å, 6 Zn at 3.09 Å
Zn ×4 at 0.5000 0.5000 0.5000; neighbours 8 Os at 2.68 Å, 6 Ta at 3.09 Å
Os ×8 at 0.7500 0.2500 0.2500; neighbours 4 Ta at 2.68 Å, 4 Zn at 2.68 Å, 6 Os at 3.09 Å
Volume 59.0 Å³ per formula unit, formation energy -66 kJ/mol
Same arrangement of atoms: ZrRh2Cu, MnRh2Ge, NaAg2In, ZrAg2Cd

---

### Zr8As5
Space group P2/m (No. 10), 52 atoms in the conventional cell
Cell: a = 10.086 Å, b = 3.703 Å, c = 28.476 Å, β = 91.64 °
Zr ×2 at 0.7480 0.5000 0.4833; neighbours 4 As at 2.75–2.78 Å, 8 Zr at 3.17–3.87 Å
Zr ×2 at 0.7839 0.5000 0.9955; neighbours 4 As at 2.76–2.84 Å, 13 Zr at 3.25–4.36 Å
Zr ×2 at 0.5178 0.5000 0.2655; neighbours 5 As at 2.68–2.83 Å, 10 Zr at 3.18–3.87 Å
Zr ×2 at 0.9820 0.5000 0.7644; neighbours 5 As at 2.66–2.90 Å, 10 Zr at 3.22–3.71 Å
Zr ×2 at 0.7615 0.0000 0.2161; neighbours 5 As at 2.70–2.81 Å, 10 Zr at 3.22–3.70 Å
Zr ×2 at 0.7314 0.0000 0.7152; neighbours 5 As at 2.69–2.73 Å, 10 Zr at 3.18–3.70 Å
Zr ×2 at 0.5086 0.5000 0.0826; neighbours 5 As at 2.71–2.85 Å, 10 Zr at 2.99–3.78 Å
Zr ×2 at 0.9658 0.5000 0.5824; neighbours 5 As at 2.68–2.85 Å, 10 Zr at 3.02–3.76 Å
Zr ×2 at 0.9360 0.0000 0.3273; neighbours 5 As at 2.69–2.81 Å, 10 Zr at 3.30–3.70 Å
Zr ×2 at 0.5848 0.0000 0.8297; neighbours 5 As at 2.68–2.93 Å, 10 Zr at 3.27–3.70 Å
Zr ×2 at 0.6807 0.5000 0.3714; neighbours 5 As at 2.68–2.76 Å, 8 Zr at 3.24–3.76 Å
Zr ×2 at 0.8298 0.5000 0.8722; neighbours 5 As at 2.70–2.79 Å, 10 Zr at 3.20–3.70 Å
Zr ×2 at 0.8266 0.5000 0.1223; neighbours 5 As at 2.66–2.74 Å, 10 Zr at 3.19–3.71 Å
Zr ×2 at 0.6494 0.5000 0.6138; neighbours 5 As at 2.70–2.78 Å, 8 Zr at 3.34–3.87 Å
Zr ×1 at 0.5000 0.0000 0.0000; neighbours 4 As at 2.75–2.95 Å, 10 Zr at 2.99–3.70 Å
Zr ×1 at 0.0000 0.0000 0.5000; neighbours 4 As at 2.83–2.88 Å, 10 Zr at 3.02–3.70 Å
Zr ×2 at 0.0007 0.0000 0.0571; neighbours 3 As at 2.90–3.07 Å, 11 Zr at 3.19–3.70 Å
As ×2 at 0.9903 0.0000 0.1621; neighbours 8 Zr at 2.71–3.00 Å
As ×2 at 0.5028 0.0000 0.6614; neighbours 7 Zr at 2.73–2.80 Å
As ×2 at 0.6073 0.5000 0.1721; neighbours 7 Zr at 2.66–2.83 Å
As ×2 at 0.8707 0.5000 0.6692; neighbours 7 Zr at 2.68–2.90 Å
As ×2 at 0.7136 0.0000 0.0624; neighbours 8 Zr at 2.74–2.90 Å
As ×2 at 0.7638 0.0000 0.5545; neighbours 7 Zr at 2.75–2.88 Å
As ×2 at 0.7795 0.5000 0.2851; neighbours 7 Zr at 2.68–2.82 Å
As ×2 at 0.7255 0.5000 0.7839; neighbours 7 Zr at 2.66–2.79 Å
As ×2 at 0.8345 0.0000 0.4181; neighbours 8 Zr at 2.74–2.83 Å
As ×2 at 0.6977 0.0000 0.9256; neighbours 9 Zr at 2.76–3.07 Å
Volume 265.8 Å³ per formula unit, formation energy -1386 kJ/mol